Crystal structure (calculated, machine-learned potential, ±1.2 kcal/mol per atom)

Cs3Si
Space group P6_3/mmc (No. 194), 8 atoms in the conventional cell
Cell: a = 8.653 Å, c = 6.083 Å
Cs ×6 at 0.3691 0.1845 0.7500; neighbours 4 Si at 3.77–4.33 Å, 14 Cs at 3.86–6.08 Å
Si ×2 at 0.6667 0.3333 0.2500; neighbours 12 Cs at 3.77–4.33 Å
Volume 197.2 Å³ per formula unit, formation energy 31 kcal/mol


Crystal structure (±3 kJ/mol per atom)

### CsSiTe3
Space group Cc (No. 9), 40 atoms in the conventional cell
Cell: a = 8.235 Å, b = 13.828 Å, c = 13.249 Å, β = 101.33 °
Cs ×4 at 0.5288 0.2526 0.1877; neighbours 10 Te at 3.81–4.48 Å, 3 Cs at 4.11–5.83 Å
Cs ×4 at 0.4330 0.9060 0.4200; neighbours 11 Te at 3.80–4.73 Å, 3 Cs at 4.11–5.83 Å, 1 Si at 4.36 Å
Si ×4 at 0.8836 0.0575 0.3865; neighbours 4 Te at 2.43–2.56 Å, 1 Cs at 4.36 Å
Si ×4 at 0.5274 0.5784 0.1319; neighbours 4 Te at 2.45–2.53 Å
Te ×4 at 0.7857 0.0072 0.1984; neighbours 2 Si at 2.53–2.56 Å, 4 Cs at 3.99–4.73 Å
Te ×4 at 0.5805 0.7368 0.2246; neighbours 1 Si at 2.51 Å, 1 Te at 2.85 Å, 3 Cs at 3.82–4.48 Å
Te ×4 at 0.6861 0.1536 0.4571; neighbours 1 Si at 2.43 Å, 4 Cs at 3.81–4.12 Å
Te ×4 at 0.1695 0.1362 0.4152; neighbours 1 Si at 2.55 Å, 1 Te at 2.85 Å, 3 Cs at 3.85–4.29 Å
Te ×4 at 0.2734 0.9763 0.1408; neighbours 1 Si at 2.45 Å, 4 Cs at 3.80–4.35 Å
Te ×4 at 0.4181 0.6173 0.9456; neighbours 2 Si at 2.51–2.54 Å, 3 Cs at 3.96–4.33 Å
Volume 184.9 Å³ per formula unit, formation energy -274 kJ/mol